# Relaxed crystal structure (calculated, machine-learned potential, ±4 kJ/mol per atom)

Ba2YbUO6
Space group Fm-3m (No. 225), 40 atoms in the conventional cell
Cell: a = 8.649 Å
Ba ×8 at 0.7500 0.7500 0.7500; neighbours 12 O at 3.06 Å
Yb ×4 at 0.0000 0.0000 0.0000; neighbours 6 O at 2.19 Å
U ×4 at 0.0000 0.0000 0.5000; neighbours 6 O at 2.13 Å
O ×24 at 0.2466 0.0000 0.5000; neighbours 1 U at 2.13 Å, 1 Yb at 2.19 Å, 4 Ba at 3.06 Å
Volume 161.7 Å³ per formula unit, formation energy -3431 kJ/mol
Same arrangement of atoms: Cs2AgScCl6, Rb2TbAuCl6, Cs2AgTaBr6, Cs2NaCeF6

# Relaxed crystal structures (±5 kJ/mol per atom)

### Cs2U2O5
Space group P4/mmm (No. 123), 9 atoms in the conventional cell
Cell: a = 4.358 Å, c = 9.528 Å
Cs ×1 at 0.0000 0.0000 0.0000; neighbours 8 O at 3.15 Å
Cs ×1 at 0.0000 0.0000 0.5000; neighbours 12 O at 3.08–3.31 Å
U ×2 at 0.5000 0.5000 0.2718; neighbours 5 O at 2.17–2.20 Å
O ×4 at 0.5000 0.0000 0.2387; neighbours 2 U at 2.20 Å, 4 Cs at 3.15–3.31 Å
O ×1 at 0.5000 0.5000 0.5000; neighbours 2 U at 2.17 Å, 4 Cs at 3.08 Å
Volume 181.0 Å³ per formula unit, formation energy -2522 kJ/mol

### Na8La2Sn2Si5SO24
Space group P1 (No. 1), 126 atoms in the conventional cell
Cell: a = 9.124 Å, b = 9.152 Å, c = 22.048 Å, α = 90.20 °, β = 90.02 °, γ = 119.88 °
Na: neighbours 4 to 8 O at 2.22–3.04 Å
La: neighbours 7 to 8 O at 2.25–3.18 Å
Si: neighbours 4 O at 1.59–1.69 Å
Sn: neighbours 6 O at 1.97–2.41 Å
S: neighbours 4 O at 1.45–1.49 Å
O: neighbours 0 to 1 Si at 1.59–1.69 Å, 0 to 4 Na at 2.22–3.04 Å, 0 to 2 La at 2.25–3.18 Å, 0 to 1 Sn at 1.97–2.41 Å, 0 to 1 S at 1.45–1.49 Å
Volume 532.1 Å³ per formula unit, formation energy -10778 kJ/mol

### Ba3As2
Space group C2/m (No. 12), 10 atoms in the conventional cell
Cell: a = 16.468 Å, b = 4.789 Å, c = 6.400 Å, β = 112.62 °
Ba ×4 at 0.2052 0.0000 0.7057; neighbours 4 As at 3.24–3.31 Å, 11 Ba at 4.22–5.08 Å
Ba ×2 at 0.0000 0.5000 0.0000; neighbours 4 As at 3.32 Å, 12 Ba at 4.48–5.08 Å
As ×4 at 0.3490 0.5000 0.8483; neighbours 6 Ba at 3.24–3.32 Å
Volume 233.0 Å³ per formula unit, formation energy -555 kJ/mol

### Li2CuF4
Space group P2_1/c (No. 14), 28 atoms in the conventional cell
Cell: a = 5.561 Å, b = 5.453 Å, c = 10.920 Å, β = 117.68 °
Li ×4 at 0.3791 0.0988 0.7620; neighbours 4 F at 1.85–1.93 Å
Li ×4 at 0.1203 0.2954 0.4971; neighbours 4 F at 1.83–1.97 Å
Cu ×4 at 0.7510 0.3611 0.1179; neighbours 5 F at 1.89–2.30 Å
F ×4 at 0.5716 0.6596 0.1100; neighbours 1 Li at 1.85 Å, 2 Cu at 1.89–2.30 Å
F ×4 at 0.5246 0.8017 0.8529; neighbours 3 Li at 1.88–1.93 Å, 1 Cu at 1.92 Å
F ×4 at 0.9480 0.0429 0.3692; neighbours 2 Li at 1.88 Å, 1 Cu at 1.89 Å
F ×4 at 0.0682 0.5825 0.4010; neighbours 2 Li at 1.83–1.97 Å, 1 Cu at 1.89 Å
Volume 73.3 Å³ per formula unit, formation energy -1748 kJ/mol